Crystal structures (calculated, ±0.03 eV/atom)

### CaC2O4
Space group Pbca (No. 61), 56 atoms in the conventional cell
Cell: a = 5.834 Å, b = 12.188 Å, c = 9.536 Å
Ca ×8 at 0.9807 0.1378 0.0991; neighbours 8 O at 2.34–2.59 Å
C ×8 at 0.8037 0.9440 0.2238; neighbours 2 O at 1.25 Å, 1 C at 1.56 Å
C ×8 at 0.2013 0.3282 0.2073; neighbours 2 O at 1.25 Å, 1 C at 1.56 Å
O ×8 at 0.8466 0.9464 0.0951; neighbours 1 C at 1.25 Å, 2 Ca at 2.34–2.46 Å
O ×8 at 0.7820 0.0279 0.2977; neighbours 1 C at 1.25 Å, 2 Ca at 2.42–2.59 Å
O ×8 at 0.1875 0.2482 0.2895; neighbours 1 C at 1.25 Å, 2 Ca at 2.42–2.56 Å
O ×8 at 0.1993 0.3196 0.0764; neighbours 1 C at 1.25 Å, 2 Ca at 2.40–2.57 Å
Volume 84.7 Å³ per formula unit, formation energy -1.976 eV/atom

---

### K6MgBi2O8
Space group P1 (No. 1), 17 atoms in the conventional cell
Cell: a = 6.209 Å, b = 7.295 Å, c = 7.387 Å, α = 83.02 °, β = 88.98 °, γ = 82.63 °
K ×1 at 0.3451 0.9845 0.3954; neighbours 5 O at 2.59–2.94 Å
K ×1 at 0.8658 0.8699 0.2544; neighbours 6 O at 2.57–3.47 Å
K ×1 at 0.2288 0.4836 0.2780; neighbours 4 O at 2.62–2.80 Å
K ×1 at 0.7153 0.5388 0.5454; neighbours 5 O at 2.61–2.89 Å
K ×1 at 0.7162 0.0958 0.7318; neighbours 5 O at 2.59–2.84 Å
K ×1 at 0.1977 0.1101 0.9223; neighbours 5 O at 2.55–3.09 Å
Mg ×1 at 0.7067 0.6795 0.9297; neighbours 4 O at 1.96–2.00 Å
Bi ×1 at 0.7173 0.3084 0.1613; neighbours 5 O at 2.01–2.13 Å
Bi ×1 at 0.2115 0.6329 0.7822; neighbours 3 O at 2.02–2.11 Å
O ×1 at 0.9777 0.8027 0.9098; neighbours 1 Mg at 2.00 Å, 1 Bi at 2.07 Å, 3 K at 2.71–2.78 Å
O ×1 at 0.8014 0.4143 0.8908; neighbours 1 Mg at 2.00 Å, 1 Bi at 2.13 Å, 3 K at 2.64–3.09 Å
O ×1 at 0.4680 0.7983 0.7608; neighbours 1 Mg at 1.99 Å, 1 Bi at 2.11 Å, 4 K at 2.80–3.00 Å
O ×1 at 0.5784 0.2577 0.4156; neighbours 1 Bi at 2.07 Å, 5 K at 2.59–3.47 Å
O ×1 at 0.0976 0.7024 0.5251; neighbours 1 Bi at 2.02 Å, 4 K at 2.57–2.79 Å
O ×1 at 0.0216 0.2001 0.2354; neighbours 1 Bi at 2.01 Å, 4 K at 2.59–2.70 Å
O ×1 at 0.5662 0.1084 0.0686; neighbours 1 Bi at 2.02 Å, 4 K at 2.55–2.86 Å
O ×1 at 0.6347 0.5959 0.1836; neighbours 1 Mg at 1.96 Å, 1 Bi at 2.12 Å, 3 K at 2.70–2.80 Å
Volume 329.4 Å³ per formula unit, formation energy -1.599 eV/atom

---

### CuLaO3
Space group Pm-3m (No. 221), 5 atoms in the conventional cell
Cell: a = 3.828 Å
La ×1 at 0.5000 0.5000 0.5000; neighbours 12 O at 2.71 Å
Cu ×1 at 0.0000 0.0000 0.0000; neighbours 6 O at 1.91 Å
O ×3 at 0.5000 0.0000 0.0000; neighbours 2 Cu at 1.91 Å, 4 La at 2.71 Å
Volume 56.1 Å³ per formula unit, formation energy -2.222 eV/atom
Same arrangement of atoms: YbSiO3, CsPaO3, ThWO3, LaOsN3